## Crystal structures (computed, ±0.03 eV/atom)

LiSbTe3O12
Space group P2 (No. 3), 17 atoms in the conventional cell
Cell: a = 4.741 Å, b = 8.404 Å, c = 5.119 Å, β = 90.87 °
Li ×1 at 0.5000 0.7199 0.0000
Sb ×1 at 0.5000 0.1025 0.0000
Te ×1 at 0.0000 0.4102 0.0000
Te ×1 at 0.5000 0.9242 0.5000
Te ×1 at 0.0000 0.6022 0.5000
O ×2 at 0.7518 0.2618 0.8563
O ×2 at 0.7853 0.5820 0.8166
O ×2 at 0.7067 0.9209 0.8182
O ×2 at 0.2148 0.4402 0.6881
O ×2 at 0.2794 0.0794 0.6762
O ×2 at 0.2583 0.7543 0.6412
Volume 203.9 Å³ per formula unit, formation energy -1.253 eV/atom

LiSbTe3O12
Space group P1 (No. 1), 17 atoms in the conventional cell
Cell: a = 4.952 Å, b = 5.231 Å, c = 7.211 Å, α = 85.83 °, β = 89.97 °, γ = 89.96 °
Li ×1 at 0.0011 0.4232 0.2135
Sb ×1 at 0.9976 0.0039 0.9981
Te ×1 at 0.4980 0.5104 0.9978
Te ×1 at 0.0009 0.0023 0.5073
Te ×1 at 0.5022 0.5078 0.5062
O ×1 at 0.6874 0.1946 0.5740
O ×1 at 0.8767 0.0267 0.2603
O ×1 at 0.6687 0.8264 0.9385
O ×1 at 0.8169 0.6886 0.5720
O ×1 at 0.1865 0.6877 0.0734
O ×1 at 0.6335 0.5158 0.2556
O ×1 at 0.3625 0.5049 0.7508
O ×1 at 0.8198 0.3375 0.9504
O ×1 at 0.1877 0.3229 0.4385
O ×1 at 0.3083 0.2088 0.0740
O ×1 at 0.1382 0.0061 0.7474
O ×1 at 0.3142 0.8180 0.4350
Volume 186.3 Å³ per formula unit, formation energy -1.260 eV/atom

LiSbTe3O12
Space group P1 (No. 1), 17 atoms in the conventional cell
Cell: a = 4.966 Å, b = 5.215 Å, c = 7.207 Å, α = 85.98 °, β = 89.90 °, γ = 89.99 °
Li ×1 at 0.5019 0.0719 0.7869
Sb ×1 at 0.0010 0.9935 0.0059
Te ×1 at 0.9975 0.9966 0.4964
Te ×1 at 0.5011 0.4974 0.0022
Te ×1 at 0.4989 0.5020 0.4944
O ×1 at 0.6690 0.1744 0.0512
O ×1 at 0.3136 0.1836 0.5645
O ×1 at 0.8110 0.3120 0.4284
O ×1 at 0.1998 0.3063 0.9274
O ×1 at 0.3611 0.4976 0.2497
O ×1 at 0.6272 0.4814 0.7447
O ×1 at 0.8167 0.6676 0.0640
O ×1 at 0.1872 0.6840 0.5673
O ×1 at 0.6815 0.8148 0.4299
O ×1 at 0.3219 0.8071 0.9301
O ×1 at 0.1365 0.9975 0.2565
O ×1 at 0.8690 0.9909 0.7433
Volume 186.2 Å³ per formula unit, formation energy -1.259 eV/atom

Li4SbTe3O12
Space group P1 (No. 1), 20 atoms in the conventional cell
Cell: a = 5.168 Å, b = 5.535 Å, c = 7.603 Å, α = 95.95 °, β = 90.05 °, γ = 90.10 °
Li ×1 at 0.9923 0.5638 0.7226
Li ×1 at 0.5053 0.0662 0.2144
Li ×1 at 0.0045 0.5806 0.2034
Li ×1 at 0.5004 0.0963 0.7070
Sb ×1 at 0.0006 0.0036 0.9958
Te ×1 at 0.9947 0.0038 0.4973
Te ×1 at 0.5072 0.5016 0.9969
Te ×1 at 0.4959 0.5243 0.4900
O ×1 at 0.2970 0.8292 0.5733
O ×1 at 0.1350 0.9856 0.2585
O ×1 at 0.3233 0.1700 0.9469
O ×1 at 0.1623 0.2938 0.5815
O ×1 at 0.8059 0.2989 0.0838
O ×1 at 0.3638 0.4894 0.2510
O ×1 at 0.6423 0.4622 0.7677
O ×1 at 0.1778 0.6784 0.9452
O ×1 at 0.8463 0.6818 0.4343
O ×1 at 0.7025 0.8055 0.0744
O ×1 at 0.8636 0.9647 0.7429
O ×1 at 0.6791 0.1428 0.4421
Volume 216.3 Å³ per formula unit, formation energy -1.529 eV/atom

Li4WSbTe2O12
Space group P1 (No. 1), 20 atoms in the conventional cell
Cell: a = 5.148 Å, b = 5.602 Å, c = 7.623 Å, α = 83.24 °, β = 89.94 °, γ = 89.83 °
Li ×1 at 0.9928 0.4222 0.7046
Li ×1 at 0.5075 0.9040 0.2097
Li ×1 at 0.9843 0.4257 0.2167
Li ×1 at 0.5105 0.9283 0.7064
Sb ×1 at 0.4982 0.4900 0.4939
Te ×1 at 0.9954 0.9947 0.4849
Te ×1 at 0.5029 0.4643 0.9900
W ×1 at 0.0038 0.9902 0.9939
O ×1 at 0.7071 0.1968 0.5776
O ×1 at 0.8623 0.0442 0.2528
O ×1 at 0.6910 0.8943 0.9361
O ×1 at 0.7942 0.6967 0.5767
O ×1 at 0.1386 0.7214 0.1017
O ×1 at 0.6317 0.5318 0.2566
O ×1 at 0.3634 0.4813 0.7364
O ×1 at 0.8446 0.3406 0.9527
O ×1 at 0.1773 0.3184 0.4373
O ×1 at 0.3176 0.1840 0.0804
O ×1 at 0.1547 0.0090 0.7781
O ×1 at 0.3221 0.8198 0.4423
Volume 218.3 Å³ per formula unit, formation energy -1.775 eV/atom

Li2Ti3SbO8
Space group Cc (No. 9), 56 atoms in the conventional cell
Cell: a = 5.952 Å, b = 10.200 Å, c = 10.530 Å, β = 90.38 °
Li ×4 at 0.0017 0.6676 0.8838
Li ×4 at 0.4955 0.4979 0.9940
Ti ×4 at 0.7581 0.5862 0.2169
Ti ×4 at 0.2440 0.4168 0.7244
Ti ×4 at 0.9922 0.8233 0.2208
Sb ×4 at 0.9925 0.6667 0.5179
O ×4 at 0.2669 0.5798 0.6097
O ×4 at 0.2374 0.7441 0.3128
O ×4 at 0.0116 0.6658 0.1135
O ×4 at 0.4947 0.4995 0.3117
O ×4 at 0.0005 0.8439 0.6082
O ×4 at 0.0052 0.5081 0.3117
O ×4 at 0.7695 0.7497 0.3231
O ×4 at 0.7299 0.5815 0.6055
Volume 159.8 Å³ per formula unit, formation energy -2.705 eV/atom